CuCl2 with chlorides of the alkali metals (calculated, ±0.8 kcal/mol)

element  reaction                 reaction energy per formula unit formed (kcal/mol)  change in volume (%)
K        KCl + CuCl2 -> KCuCl3    -3                                                  -6.4
Rb       RbCl + CuCl2 -> RbCuCl3  -4                                                  -6.5
Cs       CsCl + CuCl2 -> CsCuCl3  -7                                                  0.2